Relaxed crystal structures (calculated, ±0.05 eV per atom)

Mg2HgGa
Space group Cm (No. 8), 8 atoms in the conventional cell
Cell: a = 10.665 Å, b = 3.194 Å, c = 4.940 Å, β = 108.27 °
Mg ×2 at 0.7606 0.5000 0.8159; neighbours 4 Hg at 2.90–2.99 Å, 3 Ga at 2.92–3.00 Å, 5 Mg at 3.19–3.33 Å
Mg ×2 at 0.9892 0.5000 0.4324; neighbours 4 Ga at 2.91–2.99 Å, 3 Hg at 2.94–2.98 Å, 5 Mg at 3.19–3.33 Å
Ga ×2 at 0.0099 0.0000 0.9376; neighbours 7 Mg at 2.91–3.00 Å, 2 Hg at 3.04 Å
Hg ×2 at 0.7425 0.0000 0.3141; neighbours 7 Mg at 2.90–2.99 Å, 2 Ga at 3.04 Å, 2 Hg at 3.19 Å
Volume 79.9 Å³ per formula unit, formation energy -0.66 eV per formula unit

---

NaHg2Ga
Space group P2/m (No. 10), 4 atoms in the conventional cell
Cell: a = 3.094 Å, b = 4.679 Å, c = 6.097 Å, β = 90.34 °
Na ×1 at 0.0000 0.5000 0.0000; neighbours 2 Na at 3.09 Å, 8 Hg at 3.18 Å, 4 Ga at 3.41–3.43 Å
Ga ×1 at 0.5000 0.5000 0.5000; neighbours 4 Hg at 2.81 Å, 4 Na at 3.41–3.43 Å
Hg ×2 at 0.5024 0.0000 0.2460; neighbours 2 Ga at 2.81 Å, 4 Hg at 3.00–3.10 Å, 4 Na at 3.18 Å
Volume 88.3 Å³ per formula unit, formation energy -0.50 eV per formula unit

---

HgGa2O4
Space group Fd-3m (No. 227), 56 atoms in the conventional cell, origin choice 2
Cell: a = 8.642 Å
Ga ×16 at 0.2500 0.2500 0.5000; neighbours 6 O at 2.01 Å
Hg ×8 at 0.1250 0.6250 0.6250; neighbours 4 O at 2.16 Å
O ×32 at 0.2696 0.7696 0.7696; neighbours 3 Ga at 2.01 Å, 1 Hg at 2.16 Å
Volume 80.7 Å³ per formula unit, formation energy -12.09 eV per formula unit
Same arrangement of atoms: CdAl2O4, CaTi2S4, NaCr2S4, Co2AlS4